## Relaxed crystal structure (calculated, ±0.03 eV/atom)

CaMg6VO8
Space group P4/mmm (No. 123), 16 atoms in the conventional cell
Cell: a = 4.312 Å, c = 8.551 Å
Ca ×1 at 0.5000 0.5000 0.0000; neighbours 6 O at 2.16–2.27 Å
Mg ×1 at 0.5000 0.5000 0.5000; neighbours 6 O at 2.01–2.16 Å
Mg ×1 at 0.0000 0.0000 0.5000; neighbours 6 O at 2.10–2.16 Å
Mg ×4 at 0.0000 0.5000 0.7423; neighbours 6 O at 2.07–2.20 Å
V ×1 at 0.0000 0.0000 0.0000; neighbours 6 O at 2.16–2.18 Å
O ×2 at 0.5000 0.5000 0.7351; neighbours 5 Mg at 2.01–2.16 Å, 1 Ca at 2.27 Å
O ×2 at 0.0000 0.0000 0.7453; neighbours 5 Mg at 2.10–2.16 Å, 1 V at 2.18 Å
O ×2 at 0.0000 0.5000 0.0000; neighbours 2 Ca at 2.16 Å, 2 V at 2.16 Å, 2 Mg at 2.20 Å
O ×2 at 0.0000 0.5000 0.5000; neighbours 6 Mg at 2.07–2.16 Å
Volume 159.0 Å³ per formula unit, formation energy -2.943 eV/atom